Relaxed crystal structures (computed, ±0.7 kcal/mol per atom)

### Li7Co3Mn2O12
Space group P-1 (No. 2), 24 atoms in the conventional cell
Cell: a = 2.834 Å, b = 4.881 Å, c = 14.427 Å, α = 81.08 °, β = 84.50 °, γ = 89.97 °
Li ×2 at 0.9307 0.0765 0.6435; neighbours 6 O at 1.91–2.38 Å
Li ×2 at 0.5731 0.4120 0.3495; neighbours 6 O at 1.88–2.33 Å
Li ×2 at 0.2492 0.7535 0.0015; neighbours 6 O at 2.06–2.10 Å
Li ×1 at 0.5000 0.0000 0.5000; neighbours 6 O at 1.97–2.05 Å
Mn ×2 at 0.8331 0.6615 0.8323; neighbours 6 O at 1.89–1.97 Å
Co ×2 at 0.3322 0.1609 0.8341; neighbours 6 O at 1.91–1.94 Å
Co ×1 at 0.0000 0.5000 0.5000; neighbours 6 O at 1.84–1.92 Å
O ×2 at 0.3679 0.8641 0.7612; neighbours 1 Co at 1.92 Å, 2 Mn at 1.93 Å, 3 Li at 2.24–2.33 Å
O ×2 at 0.0382 0.2363 0.4217; neighbours 1 Co at 1.84 Å, 5 Li at 1.88–2.05 Å
O ×2 at 0.7047 0.5417 0.0906; neighbours 1 Co at 1.94 Å, 2 Mn at 1.97 Å, 3 Li at 2.07–2.10 Å
O ×2 at 0.8659 0.3586 0.7646; neighbours 1 Mn at 1.89 Å, 2 Co at 1.91 Å, 3 Li at 2.31–2.38 Å
O ×2 at 0.5358 0.6915 0.4265; neighbours 4 Li at 1.89–1.99 Å, 2 Co at 1.92 Å
O ×2 at 0.2036 0.0412 0.0926; neighbours 1 Mn at 1.94 Å, 2 Co at 1.94 Å, 3 Li at 2.06–2.10 Å
Volume 196.2 Å³ per formula unit, formation energy -1024 kcal/mol

---

### Li3Co2MnO6
Space group P-1 (No. 2), 12 atoms in the conventional cell
Cell: a = 2.857 Å, b = 4.971 Å, c = 7.429 Å, α = 71.58 °, β = 80.56 °, γ = 89.02 °
Li ×2 at 0.6818 0.5025 0.6673; neighbours 6 O at 2.02–2.14 Å
Li ×1 at 0.0000 0.5000 0.0000; neighbours 6 O at 2.05–2.24 Å
Mn ×1 at 0.5000 0.0000 0.0000; neighbours 6 O at 1.90–2.16 Å
Co ×2 at 0.8182 0.9952 0.3364; neighbours 6 O at 1.90–1.95 Å
O ×2 at 0.2568 0.7860 0.4923; neighbours 3 Co at 1.90–1.92 Å, 3 Li at 2.11–2.14 Å
O ×2 at 0.6185 0.7842 0.8201; neighbours 2 Co at 1.93 Å, 1 Mn at 1.95 Å, 3 Li at 2.05–2.24 Å
O ×2 at 0.8693 0.7591 0.1714; neighbours 2 Mn at 1.90–2.16 Å, 1 Co at 1.94 Å, 3 Li at 2.02–2.07 Å
Volume 98.7 Å³ per formula unit, formation energy -523 kcal/mol

LiCoMnO4 polymorphs (±1.1 kcal/mol)

A) Imma, 64.1 Å³ per formula unit, relative energy 0.0 kcal/mol; a = 5.673 Å, b = 5.675 Å, c = 7.963 Å
   Li (0.000, 0.250, 0.627): 4 O at 1.91 Å
   Mn (0.500, 0.500, 0.500): 6 O at 1.89–1.91 Å
   Co (0.750, 0.750, 0.750): 6 O at 1.91 Å
   O (0.500, 0.527, 0.737): 1 Mn at 1.89 Å, 2 Co at 1.91 Å, 1 Li at 1.91 Å
   O (0.276, 0.750, 0.510): 2 Mn at 1.91 Å, 1 Li at 1.91 Å, 1 Co at 1.92 Å
B) Imma, 63.2 Å³ per formula unit, relative energy 13.8 kcal/mol; a = 5.662 Å, b = 5.725 Å, c = 7.799 Å
   Li (0.250, 0.750, 0.250): 6 O at 2.02–2.11 Å
   Mn (0.250, 0.250, 0.250): 6 O at 1.89–1.92 Å
   Co (0.000, 0.000, 0.500): 6 O at 1.90 Å
   O (0.779, 0.250, 0.491): 1 Mn at 1.89 Å, 2 Co at 1.90 Å, 1 Li at 2.02 Å
   O (0.000, 0.476, 0.257): 1 Co at 1.90 Å, 2 Mn at 1.92 Å, 2 Li at 2.11 Å
C) Imma, 63.5 Å³ per formula unit, relative energy 14.3 kcal/mol; a = 5.617 Å, b = 5.665 Å, c = 7.978 Å
   Li (0.250, 0.750, 0.250): 6 O at 2.07–2.08 Å
   Mn (0.000, 0.000, 0.000): 6 O at 1.89 Å
   Co (0.250, 0.750, 0.750): 6 O at 1.92–1.93 Å
   O (0.000, 0.480, 0.236): 1 Mn at 1.89 Å, 2 Co at 1.92 Å, 2 Li at 2.08 Å
   O (0.225, 0.750, 0.992): 2 Mn at 1.90 Å, 1 Co at 1.93 Å, 1 Li at 2.07 Å

Relaxed crystal structures (±3 kJ/mol per atom)

MgCo2MnO6
Space group Cm (No. 8), 20 atoms in the conventional cell
Cell: a = 10.809 Å, b = 2.824 Å, c = 6.673 Å, β = 107.29 °
Mg ×2; neighbours 6 O at 2.05–2.12 Å
Mn ×2; neighbours 6 O at 1.84–2.01 Å
Co ×2; neighbours 6 O at 1.85–2.02 Å
Co ×2; neighbours 6 O at 1.87–1.98 Å
O ×2; neighbours 1 Mn at 1.91 Å, 2 Co at 2.02 Å, 2 Mg at 2.08 Å
O ×2; neighbours 2 Mn at 1.84 Å, 1 Co at 1.98 Å
O ×2; neighbours 3 Co at 1.85–1.89 Å, 1 Mg at 2.05 Å
O ×2; neighbours 1 Co at 1.96 Å, 2 Mn at 2.01 Å, 2 Mg at 2.12 Å
O ×2; neighbours 1 Mn at 1.87 Å, 2 Co at 1.91 Å, 1 Mg at 2.08 Å
O ×2; neighbours 3 Co at 1.86–1.87 Å
Volume 97.2 Å³ per formula unit, formation energy -1674 kJ/mol

---

MgCo2MnO6
Space group C2/m (No. 12), 20 atoms in the conventional cell
Cell: a = 10.741 Å, b = 2.826 Å, c = 6.716 Å, β = 107.43 °
Mg ×2; neighbours 6 O at 2.06–2.11 Å
Mn ×2; neighbours 6 O at 1.89–1.93 Å
Co ×4; neighbours 6 O at 1.87–1.96 Å
O ×4; neighbours 1 Mn at 1.93 Å, 2 Co at 1.96 Å, 2 Mg at 2.11 Å
O ×4; neighbours 2 Mn at 1.89 Å, 1 Co at 1.90 Å
O ×4; neighbours 3 Co at 1.87–1.89 Å, 1 Mg at 2.06 Å
Volume 97.2 Å³ per formula unit, formation energy -1684 kJ/mol

---

MgCoMn3O8
Space group R-3m (No. 166), 39 atoms in the conventional cell
Cell: a = 5.767 Å, c = 14.573 Å
Mg ×3; neighbours 6 O at 2.05 Å
Mn ×9; neighbours 6 O at 1.90–1.93 Å
Co ×3; neighbours 6 O at 2.10 Å
O ×6; neighbours 3 Mn at 1.93 Å
O ×18; neighbours 2 Mn at 1.90 Å, 1 Mg at 2.05 Å, 1 Co at 2.10 Å
Volume 139.9 Å³ per formula unit, formation energy -2433 kJ/mol

---

MgCo2Mn4O12
Space group P1 (No. 1), 19 atoms in the conventional cell
Cell: a = 4.872 Å, b = 4.872 Å, c = 9.497 Å, α = 85.07 °, β = 80.27 °, γ = 60.02 °
Mg ×1; neighbours 6 O at 2.10–2.12 Å
Mn ×1; neighbours 6 O at 1.86–1.96 Å, 2 Mn at 2.80 Å
Mn ×1; neighbours 6 O at 1.86–1.94 Å
Mn ×1; neighbours 6 O at 1.88–1.93 Å
Mn ×1; neighbours 6 O at 1.86–1.96 Å, 2 Mn at 2.80 Å
Co ×1; neighbours 6 O at 1.89–1.97 Å
Co ×1; neighbours 6 O at 1.89–1.93 Å
O ×1; neighbours 2 Mn at 1.86–1.88 Å, 1 Co at 1.89 Å
O ×1; neighbours 1 Co at 1.91 Å, 2 Mn at 1.92–1.96 Å, 1 Mg at 2.10 Å
O ×1; neighbours 2 Mn at 1.86 Å, 1 Co at 1.89 Å
O ×1; neighbours 2 Mn at 1.88 Å, 1 Co at 1.89 Å
O ×1; neighbours 2 Mn at 1.93 Å, 1 Co at 1.93 Å, 1 Mg at 2.11 Å
O ×1; neighbours 2 Mn at 1.93 Å, 1 Co at 1.93 Å, 1 Mg at 2.12 Å
O ×1; neighbours 2 Mn at 1.86–1.88 Å, 1 Co at 1.89 Å
O ×1; neighbours 1 Co at 1.91 Å, 2 Mn at 1.92–1.96 Å, 1 Mg at 2.10 Å
O ×1; neighbours 2 Mn at 1.92 Å, 1 Co at 1.97 Å, 1 Mg at 2.12 Å
O ×1; neighbours 2 Mn at 1.86 Å, 1 Co at 1.89 Å
O ×1; neighbours 2 Mn at 1.93 Å, 1 Co at 1.93 Å, 1 Mg at 2.12 Å
O ×1; neighbours 2 Mn at 1.86–1.88 Å, 1 Co at 1.89 Å
Volume 192.4 Å³ per formula unit, formation energy -3271 kJ/mol

Li3Co2MnO6 polymorphs (±1.9 kcal/mol)

a) P-1, 101.2 Å³ per formula unit, energy above the lowest 11.4 kcal/mol
   Li: 6 O at 1.99–2.30 Å
   Mn: 6 O at 1.89–2.13 Å
   Co: 6 O at 1.91–2.11 Å
   O: 0 to 2 Mn at 1.89–2.13 Å, 1 to 3 Co at 1.91–2.11 Å, 3 Li at 1.99–2.30 Å
b) P-1, 98.7 Å³ per formula unit, energy above the lowest 1.5 kcal/mol
   Li: 6 O at 2.02–2.24 Å
   Mn: 6 O at 1.90–2.16 Å
   Co: 6 O at 1.90–1.95 Å
   O: 1 to 3 Co at 1.90–1.95 Å, 3 Li at 2.02–2.24 Å, 0 to 2 Mn at 1.90–2.16 Å
c) P-1, 100.5 Å³ per formula unit, energy above the lowest 6.3 kcal/mol
   Li: 6 O at 1.98–2.18 Å
   Mn: 6 O at 1.91–1.93 Å
   Co: 6 O at 1.92–2.07 Å
   O: 1 Mn at 1.91–1.93 Å, 3 Li at 1.98–2.18 Å, 2 Co at 1.92–2.07 Å
d) C2/m, 98.4 Å³ per formula unit, energy above the lowest 0.0 kcal/mol
   Li: 6 O at 2.07–2.13 Å
   Mn: 6 O at 1.92–2.18 Å, 2 Mn at 2.81 Å
   Co: 6 O at 1.92 Å
   O: 0 to 3 Mn at 1.92–2.18 Å, 3 Li at 2.07–2.13 Å, 0 to 3 Co at 1.92 Å
e) P-1, 98.8 Å³ per formula unit, energy above the lowest 4.3 kcal/mol
   Li: 6 O at 1.97–2.26 Å
   Mn: 6 O at 1.93–2.11 Å
   Co: 6 O at 1.90–1.94 Å
   O: 2 Co at 1.90–1.94 Å, 3 Li at 1.97–2.26 Å, 1 Mn at 1.93–2.11 Å
f) P-1, 100.5 Å³ per formula unit, energy above the lowest 7.1 kcal/mol
   Li: 6 O at 2.00–2.21 Å
   Mn: 6 O at 1.90–1.93 Å
   Co: 6 O at 1.93–2.07 Å
   O: 1 Mn at 1.90–1.93 Å, 3 Li at 2.00–2.21 Å, 2 Co at 1.93–2.07 Å